Crystal structure (calculated, from a machine-learned potential, ±3 kJ/mol per atom)

HgIn2O4
Space group Fd-3m (No. 227), 56 atoms in the conventional cell
Cell: a = 9.201 Å
In ×16; neighbours 6 O at 2.17 Å
Hg ×8; neighbours 4 O at 2.23 Å
O ×32; neighbours 3 In at 2.17 Å, 1 Hg at 2.23 Å
Volume 97.4 Å³ per formula unit, formation energy -1011 kJ/mol
Same arrangement of atoms: CoV2O4, CdTm2Se4, CaGd2O4, MgDy2Se4

---

Crystal structures (±0.07 eV per atom)

### MgCuTa2O7
Space group P2/c (No. 13), 66 atoms in the conventional cell
Cell: a = 9.477 Å, b = 8.244 Å, c = 11.029 Å, β = 99.97 °
Mg ×4 at 0.8598 0.5528 0.9160; neighbours 5 O at 1.98–2.20 Å
Mg ×2 at 0.5000 0.0328 0.7500; neighbours 6 O at 1.97–2.24 Å
Ta ×4 at 0.7991 0.7744 0.1980; neighbours 6 O at 1.81–2.42 Å
Ta ×4 at 0.8767 0.2151 0.1282; neighbours 5 O at 1.84–2.17 Å
Ta ×4 at 0.4841 0.6966 0.5262; neighbours 6 O at 1.84–2.26 Å
Cu ×4 at 0.2328 0.0984 0.0834; neighbours 5 O at 1.88–2.16 Å
Cu ×2 at 0.5000 0.6216 0.2500; neighbours 4 O at 1.90–1.97 Å
O ×4 at 0.7563 0.2960 0.5188; neighbours 1 Cu at 1.99 Å, 2 Ta at 2.03–2.25 Å, 1 Mg at 2.05 Å
O ×4 at 0.1058 0.2324 0.1942; neighbours 2 Ta at 1.94–2.17 Å, 1 Cu at 2.16 Å, 1 Mg at 2.20 Å
O ×2 at 0.0000 0.2153 0.7500; neighbours 2 Ta at 1.89 Å
O ×4 at 0.5564 0.1345 0.3763; neighbours 1 Ta at 1.84 Å, 1 Mg at 1.97 Å, 1 Cu at 1.99 Å
O ×4 at 0.0667 0.6319 0.9764; neighbours 1 Ta at 1.85 Å, 2 Mg at 1.98–2.06 Å
O ×4 at 0.7371 0.0726 0.8019; neighbours 1 Ta at 1.87 Å, 1 Cu at 1.88 Å, 1 Mg at 2.24 Å
O ×4 at 0.6815 0.7247 0.5856; neighbours 2 Ta at 1.89 Å
O ×4 at 0.5570 0.2122 0.6394; neighbours 2 Ta at 1.95–2.28 Å, 1 Cu at 1.97 Å, 1 Mg at 2.05 Å
O ×4 at 0.4534 0.4967 0.6005; neighbours 2 Ta at 1.89–2.26 Å, 1 Cu at 1.90 Å
O ×4 at 0.1378 0.0011 0.4212; neighbours 2 Ta at 1.84–2.42 Å, 1 Cu at 2.03 Å
O ×4 at 0.2202 0.5791 0.2316; neighbours 1 Ta at 1.81 Å, 1 Mg at 2.00 Å
Volume 141.4 Å³ per formula unit, formation energy -28.69 eV per formula unit

### KPrEuWO6
Space group P4_2 (No. 77), 40 atoms in the conventional cell
Cell: a = 8.381 Å, c = 8.297 Å
K ×2 at 0.0000 0.0000 0.4980; neighbours 12 O at 2.72–3.31 Å
K ×2 at 0.5000 0.5000 0.5086; neighbours 12 O at 2.68–3.33 Å
Pr ×4 at 0.7548 0.2552 0.7437; neighbours 6 O at 2.26–2.42 Å
Eu ×2 at 0.5000 0.0000 0.9452; neighbours 8 O at 2.47–2.82 Å
Eu ×2 at 0.0000 0.5000 0.0017; neighbours 8 O at 2.63–2.77 Å
W ×4 at 0.2519 0.7522 0.2487; neighbours 6 O at 1.89–1.97 Å
O ×4 at 0.0211 0.7473 0.2160; neighbours 1 W at 1.95 Å, 1 Pr at 2.33 Å, 2 Eu at 2.74–2.82 Å, 2 K at 2.79–3.16 Å
O ×4 at 0.9731 0.7431 0.8001; neighbours 1 W at 1.90 Å, 1 Pr at 2.33 Å, 1 Eu at 2.65 Å, 2 K at 2.72–3.31 Å
O ×4 at 0.2323 0.5206 0.2131; neighbours 1 W at 1.97 Å, 1 Pr at 2.33 Å, 2 Eu at 2.63–2.74 Å, 2 K at 2.82–3.33 Å
O ×4 at 0.2593 0.4726 0.7969; neighbours 1 W at 1.89 Å, 1 Pr at 2.33 Å, 2 K at 2.68–3.14 Å, 1 Eu at 2.77 Å
O ×4 at 0.2894 0.7895 0.0278; neighbours 1 W at 1.89 Å, 1 Pr at 2.42 Å, 1 Eu at 2.59 Å, 2 K at 3.00 Å
O ×4 at 0.7070 0.7929 0.9766; neighbours 1 W at 1.96 Å, 1 Pr at 2.26 Å, 1 Eu at 2.47 Å, 2 K at 3.01 Å
Volume 145.7 Å³ per formula unit, formation energy -28.87 eV per formula unit
Same arrangement of atoms: KSmEuWO6, KSrLaWO6, KSrCeWO6, KSmEuSbO6

### Na4CaSn6
Space group P6_3/mmc (No. 194), 22 atoms in the conventional cell
Cell: a = 9.953 Å, c = 7.149 Å
Na ×6 at 0.4561 0.9123 0.2500; neighbours 8 Sn at 3.29–3.63 Å, 5 Na at 3.63–3.88 Å
Na ×2 at 0.3333 0.6667 0.7500; neighbours 6 Sn at 3.22 Å, 3 Na at 3.63 Å
Ca ×2 at 0.0000 0.0000 0.2500; neighbours 12 Sn at 3.27–3.57 Å, 2 Ca at 3.57 Å
Sn ×12 at 0.1683 0.3366 0.9601; neighbours 3 Sn at 2.96–3.00 Å, 5 Na at 3.22–3.63 Å, 2 Ca at 3.27–3.57 Å
Volume 306.7 Å³ per formula unit, formation energy -3.74 eV per formula unit

### Sr3Rh8B6
Space group Fmmm (No. 69), 68 atoms in the conventional cell
Cell: a = 5.555 Å, b = 9.899 Å, c = 17.070 Å
Sr ×8 at 0.0000 0.0000 0.6828; neighbours 8 B at 3.01–3.33 Å, 11 Rh at 3.06–3.94 Å, 3 Sr at 3.12–3.60 Å
Sr ×4 at 0.5000 0.0000 0.0000; neighbours 2 Sr at 3.12 Å, 12 Rh at 3.15–3.18 Å, 6 B at 3.22–3.32 Å
B ×16 at 0.5000 0.8352 0.6693; neighbours 5 Rh at 2.13–2.18 Å, 4 Sr at 3.01–3.33 Å
B ×8 at 0.0000 0.8353 0.0000; neighbours 6 Rh at 2.17–2.20 Å, 3 Sr at 3.22–3.32 Å
Rh ×16 at 0.7500 0.7500 0.5844; neighbours 4 B at 2.17 Å, 6 Rh at 2.78–2.88 Å, 4 Sr at 3.18–3.30 Å
Rh ×8 at 0.0000 0.5000 0.5865; neighbours 4 B at 2.16–2.20 Å, 5 Rh at 2.84–2.95 Å, 5 Sr at 3.15–3.94 Å
Rh ×8 at 0.2500 0.7500 0.7500; neighbours 4 B at 2.13 Å, 4 Rh at 2.78–2.83 Å, 4 Sr at 3.06 Å
Volume 234.7 Å³ per formula unit, formation energy -9.19 eV per formula unit

### Li2MnHP2O8
Space group P2_1 (No. 4), 28 atoms in the conventional cell
Cell: a = 4.715 Å, b = 8.151 Å, c = 7.484 Å, β = 104.27 °
Li ×2 at 0.1356 0.6363 0.0990; neighbours 5 O at 1.94–2.32 Å
Li ×2 at 0.6513 0.8637 0.5958; neighbours 5 O at 1.98–2.22 Å
Mn ×2 at 0.2464 0.9998 0.2544; neighbours 6 O at 1.88–2.22 Å
P ×2 at 0.1256 0.6435 0.4893; neighbours 4 O at 1.51–1.55 Å
P ×2 at 0.6209 0.8535 0.9968; neighbours 4 O at 1.50–1.57 Å
H ×2 at 0.7163 0.4860 0.2337; neighbours 1 O at 1.03 Å
O ×2 at 0.1374 0.4704 0.9035; neighbours 1 P at 1.53 Å, 1 Mn at 1.92 Å, 1 Li at 1.99 Å
O ×2 at 0.2423 0.8105 0.4555; neighbours 1 P at 1.51 Å, 1 Li at 2.00 Å, 1 Mn at 2.16 Å
O ×2 at 0.1094 0.1637 0.3988; neighbours 1 P at 1.55 Å, 1 Mn at 1.93 Å, 1 Li at 1.98 Å
O ×2 at 0.0075 0.5528 0.3082; neighbours 1 P at 1.52 Å, 2 Li at 1.94–2.22 Å
O ×2 at 0.7378 0.6905 0.9544; neighbours 1 P at 1.50 Å, 1 Li at 1.97 Å, 1 Mn at 2.22 Å
O ×2 at 0.6172 0.3355 0.8971; neighbours 1 P at 1.53 Å, 1 Mn at 1.96 Å, 1 Li at 1.99 Å
O ×2 at 0.4952 0.9429 0.8081; neighbours 1 H at 1.03 Å, 1 P at 1.57 Å, 2 Li at 2.02–2.32 Å
O ×2 at 0.6304 0.0311 0.3990; neighbours 1 P at 1.55 Å, 1 Mn at 1.88 Å, 1 Li at 1.99 Å
Volume 139.4 Å³ per formula unit, formation energy -33.25 eV per formula unit

### K3Th
Space group Fm-3m (No. 225), 16 atoms in the conventional cell
Cell: a = 9.577 Å
K ×8 at 0.2500 0.7500 0.7500; neighbours 10 K at 4.15–4.79 Å, 4 Th at 4.15 Å
K ×4 at 0.5000 0.0000 0.0000; neighbours 8 K at 4.15 Å, 6 Th at 4.79 Å
Th ×4 at 0.0000 0.0000 0.0000; neighbours 14 K at 4.15–4.79 Å
Volume 219.6 Å³ per formula unit, formation energy 3.70 eV per formula unit
Same arrangement of atoms: Tc3Ge, TaW3, Na3Ag, ScAu3

### Eu3Os4Ge13
Space group Pm-3n (No. 223), 40 atoms in the conventional cell
Cell: a = 9.071 Å
Eu ×6 at 0.0000 0.5000 0.7500; neighbours 4 Os at 3.21 Å, 12 Ge at 3.23 Å, 2 Eu at 4.54 Å
Ge ×2 at 0.5000 0.5000 0.5000
Ge ×24 at 0.7916 0.3550 0.5000; neighbours 2 Os at 2.49 Å, 1 Ge at 2.63 Å, 3 Eu at 3.23 Å
Os ×8 at 0.7500 0.2500 0.7500; neighbours 6 Ge at 2.49 Å, 3 Eu at 3.21 Å
Volume 373.2 Å³ per formula unit, formation energy -4.55 eV per formula unit
Same arrangement of atoms: Er3Rh4Ge13, Sm3Os4Ge13, Ho3Ir4Ge13, Ho3Rh4Ge13

### Mn3O5F
Space group P2/m (No. 10), 18 atoms in the conventional cell
Cell: a = 4.448 Å, b = 2.920 Å, c = 13.346 Å, β = 92.02 °
Mn ×1 at 0.0000 0.0000 0.5000; neighbours 6 O at 1.90 Å
Mn ×2 at 0.9806 0.0000 0.8398; neighbours 4 O at 1.86–1.89 Å, 2 F at 2.03 Å
Mn ×2 at 0.5208 0.5000 0.6602; neighbours 5 O at 1.86–1.90 Å, 1 F at 2.04 Å
Mn ×1 at 0.5000 0.5000 0.0000; neighbours 6 O at 1.90–1.92 Å
O ×2 at 0.2016 0.5000 0.1002; neighbours 3 Mn at 1.86–1.92 Å
O ×2 at 0.1856 0.5000 0.4353; neighbours 3 Mn at 1.86–1.90 Å
O ×2 at 0.3132 0.0000 0.6007; neighbours 3 Mn at 1.89 Å
O ×2 at 0.2987 0.0000 0.2695; neighbours 3 Mn at 1.88–1.90 Å
O ×2 at 0.3049 0.0000 0.9346; neighbours 3 Mn at 1.89 Å
F ×2 at 0.2033 0.5000 0.7670; neighbours 3 Mn at 2.03 Å
Volume 86.6 Å³ per formula unit, formation energy -17.72 eV per formula unit